Relaxed crystal structure (computed, ±0.05 eV/atom)

Mo10Si5P
Space group I422 (No. 97), 32 atoms in the conventional cell
Cell: a = 9.587 Å, c = 4.899 Å
Si ×8 at 0.1668 0.6668 0.7500; neighbours 10 Mo at 2.52–2.82 Å
Si ×2 at 0.5000 0.5000 0.0000; neighbours 2 P at 2.45 Å, 8 Mo at 2.57 Å
Mo ×16 at 0.7220 0.5764 0.7476; neighbours 5 Si at 2.52–2.82 Å, 1 P at 2.56 Å, 9 Mo at 2.73–3.18 Å
Mo ×4 at 0.0000 0.5000 0.5000; neighbours 10 Mo at 2.45–3.03 Å, 4 Si at 2.57 Å
P ×2 at 0.5000 0.5000 0.5000; neighbours 2 Si at 2.45 Å, 8 Mo at 2.56 Å
Volume 225.1 Å³ per formula unit, formation energy -0.375 eV/atom